# E2PdBr6 in Fm-3m (No. 225): E = K, Rb and Cs (computed, machine-learned potential, ±3 kJ/mol per atom)

- K2PdBr6: a 10.147 Å, volume per formula unit 261.2 Å³, E–Br distance 3.59 Å, energy of formation -931 kJ/mol
- Rb2PdBr6: a 10.267 Å, volume per formula unit 270.5 Å³, E–Br distance 3.63 Å, energy of formation -968 kJ/mol
- Cs2PdBr6: a 10.498 Å, volume per formula unit 289.2 Å³, E–Br distance 3.71 Å, energy of formation -1012 kJ/mol

* * *

# Relaxed crystal structures (±0.7 kcal/mol per atom)

### K6Pd3Br4Cl8
Space group Amm2 (No. 38), 42 atoms in the conventional cell
Cell: a = 4.085 Å, b = 31.163 Å, c = 9.651 Å
K ×4 at 0.5000 0.4140 0.2498; neighbours 6 Cl at 3.17–3.23 Å, 2 Br at 3.37 Å
K ×4 at 0.5000 0.0839 0.2487; neighbours 4 Cl at 3.18 Å, 4 Br at 3.32–3.34 Å
K ×4 at 0.5000 0.2452 0.7568; neighbours 6 Cl at 3.17–3.20 Å, 2 Br at 3.38 Å
Pd ×2 at 0.0000 0.0000 0.9982; neighbours 2 Cl at 2.31 Å, 2 Br at 2.43 Å
Pd ×4 at 0.0000 0.1674 0.5017; neighbours 3 Cl at 2.30–2.32 Å, 1 Br at 2.42 Å
Br ×2 at 0.0000 0.5000 0.2460; neighbours 1 Pd at 2.43 Å, 4 K at 3.37 Å
Br ×4 at 0.0000 0.1685 0.2509; neighbours 1 Pd at 2.42 Å, 4 K at 3.34–3.38 Å
Br ×2 at 0.0000 0.5000 0.7510; neighbours 1 Pd at 2.44 Å, 4 K at 3.32 Å
Cl ×4 at 0.0000 0.1663 0.7426; neighbours 1 Pd at 2.32 Å, 4 K at 3.20–3.23 Å
Cl ×4 at 0.0000 0.4065 0.9989; neighbours 1 Pd at 2.30 Å, 4 K at 3.18 Å
Cl ×4 at 0.0000 0.0741 0.9984; neighbours 1 Pd at 2.31 Å, 4 K at 3.17 Å
Cl ×4 at 0.0000 0.2413 0.5046; neighbours 1 Pd at 2.31 Å, 4 K at 3.17 Å
Volume 614.4 Å³ per formula unit, formation energy -735 kcal/mol

---

### K2PdBrCl3
Space group Amm2 (No. 38), 14 atoms in the conventional cell
Cell: a = 4.061 Å, b = 10.260 Å, c = 9.733 Å
K ×4 at 0.5000 0.2395 0.2526; neighbours 6 Cl at 3.18 Å, 2 Br at 3.36 Å
Pd ×2 at 0.0000 0.0000 0.0008; neighbours 3 Cl at 2.31–2.33 Å, 1 Br at 2.42 Å
Br ×2 at 0.0000 0.0000 0.7523; neighbours 1 Pd at 2.42 Å, 4 K at 3.36 Å
Cl ×2 at 0.0000 0.0000 0.2398; neighbours 1 Pd at 2.33 Å, 4 K at 3.19 Å
Cl ×4 at 0.0000 0.7247 0.5010; neighbours 1 Pd at 2.31 Å, 4 K at 3.18 Å
Volume 202.8 Å³ per formula unit, formation energy -249 kcal/mol

* * *

# Relaxed crystal structures (±1.2 kcal/mol per atom)

PdCN2
Space group Cmmm (No. 65), 8 atoms in the conventional cell
Cell: a = 3.029 Å, b = 6.354 Å, c = 5.159 Å
Pd ×2 at 0.0000 0.5000 0.5000; neighbours 4 N at 2.03 Å
C ×2 at 0.0000 0.0000 0.0000; neighbours 2 N at 1.22 Å
N ×4 at 0.0000 0.0000 0.7633; neighbours 1 C at 1.22 Å, 2 Pd at 2.03 Å
Volume 49.6 Å³ per formula unit, formation energy 52 kcal/mol

---

NaCoH4BP2O11
Space group P6_122 (No. 178), 120 atoms in the conventional cell
Cell: a = 9.359 Å, c = 15.832 Å
Na ×6 at 0.2091 0.4182 0.2500; neighbours 6 O at 2.35–2.49 Å
Co ×6 at 0.5544 0.1089 0.2500; neighbours 6 O at 2.06–2.19 Å
B ×6 at 0.8482 0.6963 0.2500; neighbours 4 O at 1.44–1.48 Å
P ×12 at 0.3888 0.1708 0.4146; neighbours 4 O at 1.51–1.57 Å
H ×12 at 0.1843 0.5876 0.3756; neighbours 1 O at 0.98 Å
H ×12 at 0.3212 0.4519 0.0557; neighbours 1 O at 0.98 Å
O ×12 at 0.3851 0.3193 0.3799; neighbours 1 P at 1.51 Å, 1 Co at 2.06 Å
O ×12 at 0.2988 0.4892 0.1095; neighbours 2 H at 0.98 Å, 1 Co at 2.19 Å, 1 Na at 2.35 Å
O ×6 at 0.1798 0.0000 0.0000; neighbours 2 Na at 2.49 Å
O ×12 at 0.6221 0.1436 0.1236; neighbours 1 P at 1.51 Å, 1 Co at 2.08 Å, 1 Na at 2.37 Å
O ×12 at 0.4195 0.1843 0.5124; neighbours 1 B at 1.48 Å, 1 P at 1.57 Å
O ×12 at 0.2154 0.0209 0.3993; neighbours 1 B at 1.44 Å, 1 P at 1.54 Å
Volume 200.2 Å³ per formula unit, formation energy -832 kcal/mol

---

ReZn
Space group P-6m2 (No. 187), 2 atoms in the conventional cell
Cell: a = 2.732 Å, c = 4.446 Å
Zn ×1 at 0.0000 0.0000 0.5000; neighbours 6 Re at 2.73 Å, 6 Zn at 2.73 Å
Re ×1 at 0.3333 0.6667 0.0000; neighbours 6 Zn at 2.73 Å, 6 Re at 2.73 Å
Volume 28.7 Å³ per formula unit, formation energy 11 kcal/mol
Same arrangement of atoms: TcNi, CdSn, LuZr, TcIr

---

Ca2SiO4
Space group C2 (No. 5), 28 atoms in the conventional cell
Cell: a = 9.948 Å, b = 5.212 Å, c = 6.975 Å, β = 93.59 °
Ca ×4 at 0.8412 0.4693 0.3015; neighbours 6 O at 2.18–2.73 Å
Ca ×2 at 0.0000 0.9774 0.5000; neighbours 6 O at 2.23–2.44 Å
Ca ×2 at 0.5000 0.5193 0.0000; neighbours 8 O at 2.34–3.13 Å
Si ×4 at 0.8274 0.4899 0.7863; neighbours 4 O at 1.60–1.65 Å
O ×4 at 0.9097 0.3295 0.6307; neighbours 1 Si at 1.63 Å, 4 Ca at 2.26–3.13 Å
O ×4 at 0.8705 0.7897 0.7502; neighbours 1 Si at 1.64 Å, 3 Ca at 2.31–2.44 Å
O ×4 at 0.6652 0.4481 0.7301; neighbours 1 Si at 1.65 Å, 4 Ca at 2.23–2.73 Å
O ×4 at 0.8613 0.3825 0.9984; neighbours 1 Si at 1.60 Å, 2 Ca at 2.18–2.34 Å
Volume 90.2 Å³ per formula unit, formation energy -542 kcal/mol

---

K2Pd3Se4
Space group Fddd (No. 70), 72 atoms in the conventional cell, origin choice 2
Cell: a = 6.291 Å, b = 10.882 Å, c = 25.897 Å
K ×16 at 0.6250 0.1250 0.5506; neighbours 8 Se at 3.41–3.68 Å
Pd ×16 at 0.8750 0.8750 0.6238; neighbours 4 Se at 2.44 Å
Pd ×8 at 0.8750 0.3750 0.8750; neighbours 4 Se at 2.45 Å
Se ×32 at 0.8812 0.2082 0.9384; neighbours 3 Pd at 2.44 Å, 4 K at 3.41–3.68 Å
Volume 221.6 Å³ per formula unit, formation energy -162 kcal/mol

---

NaLaYPS2O12
Space group P1 (No. 1), 108 atoms in the conventional cell
Cell: a = 8.672 Å, b = 8.801 Å, c = 23.146 Å, α = 89.35 °, β = 89.40 °, γ = 60.90 °
Na: neighbours 5 to 7 O at 2.24–2.97 Å
La: neighbours 7 to 9 O at 2.29–3.13 Å
Y: neighbours 6 to 8 O at 2.14–3.14 Å
P: neighbours 4 O at 1.50–1.58 Å
S: neighbours 4 O at 1.44–1.50 Å
O: neighbours 0 to 1 P at 1.50–1.58 Å, 0 to 2 Y at 2.14–3.14 Å, 0 to 1 S at 1.44–1.50 Å, 0 to 2 La at 2.29–3.13 Å, 0 to 1 Na at 2.24–2.97 Å
Volume 257.2 Å³ per formula unit, formation energy -1099 kcal/mol

* * *

# Relaxed crystal structures (±0.05 eV/atom)

### PdH6C2S2O6
Space group P2_1/c (No. 14), 34 atoms in the conventional cell
Cell: a = 4.805 Å, b = 10.778 Å, c = 7.798 Å, β = 113.79 °
H ×4 at 0.9961 0.1664 0.5406
H ×4 at 0.8345 0.2715 0.6528
H ×4 at 0.5904 0.1705 0.4689
Pd ×2 at 0.5000 0.0000 0.0000
C ×4 at 0.8111 0.1817 0.5849
S ×4 at 0.8446 0.0673 0.7504
O ×4 at 0.1198 0.1007 0.9216
O ×4 at 0.5739 0.0878 0.7941
O ×4 at 0.8621 0.9466 0.6784
Volume 184.8 Å³ per formula unit, formation energy -0.745 eV/atom

---

### NaMgBiTi2O6
Space group P1 (No. 1), 11 atoms in the conventional cell
Cell: a = 5.259 Å, b = 5.452 Å, c = 6.179 Å, α = 76.54 °, β = 68.86 °, γ = 64.17 °
Na ×1 at 0.6596 0.7065 0.0353
Mg ×1 at 0.8379 0.8915 0.4345
Ti ×1 at 0.0132 0.1257 0.8146
Ti ×1 at 0.4490 0.5174 0.5985
Bi ×1 at 0.2618 0.3033 0.2491
O ×1 at 0.8252 0.0990 0.1230
O ×1 at 0.2717 0.6649 0.3587
O ×1 at 0.7775 0.5773 0.3936
O ×1 at 0.0801 0.4290 0.7778
O ×1 at 0.7308 0.1424 0.6776
O ×1 at 0.3470 0.7968 0.7739
Volume 148.1 Å³ per formula unit, formation energy -2.482 eV/atom

---

### RbMg14Co
Space group Amm2 (No. 38), 32 atoms in the conventional cell
Cell: a = 10.470 Å, b = 6.341 Å, c = 11.400 Å
Rb ×2 at 0.5000 0.0000 0.6994
Mg ×2 at 0.0000 0.5000 0.6659
Mg ×2 at 0.0000 0.0000 0.6609
Mg ×4 at 0.5000 0.7477 0.4457
Mg ×4 at 0.0000 0.7587 0.4155
Mg ×8 at 0.2465 0.7421 0.5770
Mg ×4 at 0.2821 0.0000 0.3167
Mg ×4 at 0.2248 0.5000 0.3351
Co ×2 at 0.5000 0.5000 0.6385
Volume 378.4 Å³ per formula unit, formation energy 0.206 eV/atom

---

### CuScW2O8
Space group C2/c (No. 15), 48 atoms in the conventional cell
Cell: a = 9.554 Å, b = 11.579 Å, c = 4.942 Å, β = 90.68 °
Sc ×4 at 0.0000 0.8357 0.2500
Cu ×4 at 0.0000 0.3478 0.2500
W ×8 at 0.7553 0.5894 0.2536
O ×8 at 0.8749 0.8203 0.9025
O ×8 at 0.3573 0.4440 0.4309
O ×8 at 0.8770 0.6917 0.3904
O ×8 at 0.1441 0.4520 0.0541
Volume 136.7 Å³ per formula unit, formation energy -2.409 eV/atom

---

### H14N3Se2O8
Space group P-1 (No. 2), 54 atoms in the conventional cell
Cell: a = 5.968 Å, b = 8.198 Å, c = 10.345 Å, α = 98.26 °, β = 94.18 °, γ = 103.48 °
H ×2 at 0.5735 0.5264 0.7251
H ×2 at 0.8532 0.6293 0.7261
H ×2 at 0.9928 0.8551 0.2448
H ×2 at 0.4341 0.9323 0.3397
H ×2 at 0.2566 0.5091 0.8261
H ×2 at 0.2662 0.1589 0.8387
H ×2 at 0.7913 0.3907 0.3398
H ×2 at 0.7811 0.4174 0.7234
H ×2 at 0.5937 0.8834 0.5785
H ×2 at 0.0663 0.9758 0.8159
H ×2 at 0.7621 0.5515 0.8586
H ×2 at 0.3332 0.9013 0.6232
H ×2 at 0.5402 0.9011 0.7396
H ×2 at 0.9712 0.8598 0.0812
Se ×2 at 0.9100 0.7044 0.4626
Se ×2 at 0.3427 0.7438 0.9746
N ×2 at 0.9092 0.8950 0.1687
N ×2 at 0.5092 0.9386 0.6506
N ×2 at 0.7430 0.5308 0.7586
O ×2 at 0.5594 0.8197 0.8970
O ×2 at 0.2677 0.5263 0.9275
O ×2 at 0.2864 0.1888 0.5614
O ×2 at 0.5882 0.2305 0.8684
O ×2 at 0.1228 0.7649 0.3717
O ×2 at 0.7229 0.4815 0.3170
O ×2 at 0.0288 0.7671 0.6224
O ×2 at 0.1101 0.8044 0.9352
Volume 242.1 Å³ per formula unit, formation energy -0.672 eV/atom

---

### Sr2SnVO6
Space group I4/mmm (No. 139), 20 atoms in the conventional cell
Cell: a = 5.621 Å, c = 7.750 Å
Sr ×4 at 0.5000 0.0000 0.7500
V ×2 at 0.5000 0.5000 0.0000
Sn ×2 at 0.0000 0.0000 0.0000
O ×8 at 0.7531 0.7531 0.5000
O ×4 at 0.5000 0.5000 0.7630
Volume 122.5 Å³ per formula unit, formation energy -2.755 eV/atom
Same arrangement of atoms: Sr2InReO6, Ba2PuMnO6, Rb2NaRuF6, K2NaTiF6

---

### CuRhO2
Space group R-3m (No. 166), 12 atoms in the conventional cell
Cell: a = 3.067 Å, c = 17.017 Å
Cu ×3 at 0.0000 0.0000 0.0000
Rh ×3 at 0.3333 0.6667 0.1667
O ×6 at 0.6667 0.3333 0.2256
Volume 46.2 Å³ per formula unit, formation energy -0.828 eV/atom

---

### Rb2NaH5C2O8
Space group Pnma (No. 62), 72 atoms in the conventional cell
Cell: a = 9.367 Å, b = 7.994 Å, c = 11.922 Å
Rb ×8 at 0.2829 0.9876 0.8918
Na ×4 at 0.4444 0.2500 0.6791
H ×4 at 0.9987 0.2500 0.5374
H ×8 at 0.1174 0.3898 0.1328
H ×8 at 0.9829 0.3836 0.2084
C ×4 at 0.1539 0.2500 0.6477
C ×4 at 0.8583 0.2500 0.3701
O ×4 at 0.2411 0.2500 0.5680
O ×4 at 0.1850 0.2500 0.7503
O ×4 at 0.0126 0.2500 0.6236
O ×4 at 0.9838 0.2500 0.4149
O ×4 at 0.7462 0.2500 0.4324
O ×4 at 0.8478 0.2500 0.2625
O ×8 at 0.0459 0.4612 0.1686
Volume 223.2 Å³ per formula unit, formation energy -1.606 eV/atom

* * *

# Crystal structures of PdCN2 (±7 meV/atom)

A) C2/m, 47.6 Å³ per formula unit, relative energy 0 meV/atom; a = 6.392 Å, b = 3.036 Å, c = 5.012 Å, β = 101.7 °
   Pd (0.500, 0.500, 0.000): 4 N at 2.05 Å
   C (0.000, 0.500, 0.500): 2 N at 1.23 Å
   N (0.946, 0.500, 0.721): 1 C at 1.23 Å, 2 Pd at 2.05 Å

B) Cmmm, 49.6 Å³ per formula unit, relative energy 18 meV/atom; a = 3.029 Å, b = 6.354 Å, c = 5.159 Å
   Pd (0.000, 0.500, 0.500): 4 N at 2.03 Å
   C (0.000, 0.000, 0.000): 2 N at 1.22 Å
   N (0.000, 0.000, 0.763): 1 C at 1.22 Å, 2 Pd at 2.03 Å

* * *

# Relaxed crystal structure (±0.05 eV per atom)

CuPdH18C4N4O11
Space group Cm (No. 8), 78 atoms in the conventional cell
Cell: a = 9.574 Å, b = 14.870 Å, c = 6.501 Å, β = 129.23 °
Cu ×2 at 0.9987 0.5000 0.9786; neighbours 5 O at 1.95–2.20 Å
H ×4 at 0.1297 0.0829 0.4451; neighbours 1 N at 1.02 Å
H ×4 at 0.8746 0.0862 0.5652; neighbours 1 N at 1.02 Å
H ×4 at 0.4104 0.3975 0.2229; neighbours 1 N at 1.02 Å
H ×4 at 0.5936 0.3960 0.7950; neighbours 1 N at 1.02 Å
H ×4 at 0.0559 0.1578 0.2130; neighbours 1 N at 1.02 Å
H ×4 at 0.9463 0.1582 0.8035; neighbours 1 N at 1.02 Å
H ×4 at 0.9025 0.2998 0.3778; neighbours 1 O at 0.97 Å
H ×4 at 0.1099 0.3007 0.5966; neighbours 1 O at 0.97 Å
H ×4 at 0.4781 0.0536 0.5460; neighbours 1 O at 0.98 Å
Pd ×2 at 0.9999 0.0000 0.0045; neighbours 4 N at 2.04 Å
C ×4 at 0.1069 0.3270 0.1131; neighbours 2 O at 1.23–1.28 Å, 1 C at 1.55 Å
C ×4 at 0.8984 0.3258 0.9198; neighbours 2 O at 1.23–1.28 Å, 1 C at 1.55 Å
N ×4 at 0.0273 0.0966 0.2500; neighbours 3 H at 1.02 Å, 1 Pd at 2.04 Å
N ×4 at 0.9748 0.0979 0.7626; neighbours 3 H at 1.02 Å, 1 Pd at 2.04 Å
O ×4 at 0.1882 0.2553 0.2001; neighbours 1 C at 1.23 Å
O ×4 at 0.8206 0.2527 0.8455; neighbours 1 C at 1.23 Å
O ×4 at 0.0080 0.3383 0.4647; neighbours 2 H at 0.97 Å
O ×4 at 0.1789 0.4052 0.1659; neighbours 1 C at 1.28 Å, 1 Cu at 1.95 Å
O ×4 at 0.8231 0.4031 0.8508; neighbours 1 C at 1.28 Å, 1 Cu at 1.96 Å
O ×2 at 0.9476 0.5000 0.5972; neighbours 2 H at 0.98 Å, 1 Cu at 2.20 Å
Volume 358.5 Å³ per formula unit, formation energy −32.84 eV per formula unit